## Relaxed crystal structure (calculated, machine-learned potential, ±0.03 eV/atom)

### K4MnO4
Space group P-1 (No. 2), 18 atoms in the conventional cell
Cell: a = 6.213 Å, b = 6.401 Å, c = 9.346 Å, α = 78.60 °, β = 71.39 °, γ = 67.34 °
K ×2; neighbours 6 O at 2.65–2.99 Å
K ×2; neighbours 5 O at 2.67–2.85 Å
K ×2; neighbours 4 O at 2.59–2.67 Å
K ×2; neighbours 5 O at 2.61–2.79 Å
Mn ×2; neighbours 4 O at 1.79 Å
O ×2; neighbours 1 Mn at 1.79 Å, 5 K at 2.61–2.74 Å
O ×2; neighbours 1 Mn at 1.80 Å, 5 K at 2.70–2.90 Å
O ×2; neighbours 1 Mn at 1.80 Å, 5 K at 2.60–2.85 Å
O ×2; neighbours 1 Mn at 1.80 Å, 5 K at 2.59–2.99 Å
Volume 161.9 Å³ per formula unit, formation energy -1.707 eV/atom


## Relaxed crystal structures (±0.05 eV/atom)

### SnBi3
Space group P1 (No. 1), 4 atoms in the conventional cell
Cell: a = 4.657 Å, b = 4.671 Å, c = 6.572 Å, α = 110.75 °, β = 105.71 °, γ = 96.33 °
Sn ×1 at 0.8767 0.8252 0.9518
Bi ×1 at 0.3635 0.4309 0.0443
Bi ×1 at 0.8710 0.3152 0.4369
Bi ×1 at 0.3888 0.9288 0.5671
Volume 125.3 Å³ per formula unit, formation energy 0.051 eV/atom

### Sm12Mn5C15
Space group P-62m (No. 189), 32 atoms in the conventional cell
Cell: a = 10.578 Å, c = 5.152 Å
Sm ×3 at 0.7941 0.7941 0.5000
Sm ×6 at 0.8130 0.2706 0.0000
Sm ×3 at 0.4259 0.4259 0.5000
Mn ×3 at 0.1493 0.1493 0.0000
Mn ×2 at 0.6667 0.3333 0.5000
C ×3 at 0.3223 0.3223 0.0000
C ×3 at 0.7970 0.7970 0.0000
C ×3 at 0.4495 0.4495 0.0000
C ×6 at 0.8054 0.2838 0.5000
Volume 499.3 Å³ per formula unit, formation energy -0.370 eV/atom
Same arrangement of atoms: Lu12Mn5C15, Dy12Mn5C15, Ho12Mn5C15

### LiCuF4
Space group P2_1/c (No. 14), 24 atoms in the conventional cell
Cell: a = 7.179 Å, b = 4.878 Å, c = 6.968 Å, β = 101.34 °
Li ×4 at 0.6481 0.2545 0.3393
Cu ×4 at 0.8216 0.7553 0.1891
F ×4 at 0.5945 0.5845 0.1922
F ×4 at 0.6979 0.0682 0.0926
F ×4 at 0.8187 0.9009 0.4403
F ×4 at 0.9411 0.4292 0.3054
Volume 59.8 Å³ per formula unit, formation energy -2.025 eV/atom

### Sr2Cu2WO7
Space group Cm (No. 8), 48 atoms in the conventional cell
Cell: a = 7.517 Å, b = 24.840 Å, c = 5.313 Å, β = 133.94 °
Sr ×4 at 0.7644 0.8791 0.0275
Sr ×4 at 0.7373 0.6215 0.0046
Cu ×4 at 0.7474 0.8101 0.5125
Cu ×4 at 0.7552 0.6901 0.5214
W ×2 at 0.8416 0.5000 0.5154
W ×2 at 0.1688 0.5000 0.4377
O ×2 at 0.1106 0.5000 0.0187
O ×2 at 0.3084 0.0000 0.1197
O ×4 at 0.0003 0.8225 0.5160
O ×4 at 0.5007 0.6802 0.0163
O ×4 at 0.5018 0.8269 0.5171
O ×4 at 0.0023 0.6737 0.0182
O ×4 at 0.2066 0.9373 0.4568
O ×4 at 0.3209 0.5610 0.6461
Volume 178.6 Å³ per formula unit, formation energy -1.712 eV/atom